# Crystal structures (computed, from a machine-learned potential, ±0.9 kcal/mol per atom)

Cu2Ti3P6TeO24
Space group P1 (No. 1), 36 atoms in the conventional cell
Cell: a = 8.545 Å, b = 8.562 Å, c = 8.693 Å, α = 89.85 °, β = 60.97 °, γ = 60.28 °
Ti ×1 at 0.7248 0.1314 0.4314
Ti ×1 at 0.2734 0.3671 0.0717
Ti ×1 at 0.7073 0.6562 0.9272
Cu ×1 at 0.8562 0.1505 0.0269
Cu ×1 at 0.0931 0.3816 0.5068
Te ×1 at 0.2952 0.8363 0.5716
P ×1 at 0.5087 0.9629 0.7516
P ×1 at 0.7562 0.2753 0.7644
P ×1 at 0.2178 0.5128 0.7404
P ×1 at 0.7861 0.4658 0.2548
P ×1 at 0.2225 0.7409 0.2415
P ×1 at 0.5227 0.0343 0.2331
O ×1 at 0.1789 0.4738 0.9216
O ×1 at 0.4052 0.1206 0.9185
O ×1 at 0.7710 0.2940 0.2618
O ×1 at 0.5258 0.3625 0.9299
O ×1 at 0.6002 0.6276 0.4436
O ×1 at 0.9929 0.4100 0.2386
O ×1 at 0.0312 0.9416 0.2931
O ×1 at 0.1634 0.6055 0.2188
O ×1 at 0.6520 0.9872 0.5719
O ×1 at 0.3596 0.2324 0.2384
O ×1 at 0.3313 0.9625 0.7494
O ×1 at 0.7713 0.2355 0.5849
O ×1 at 0.2719 0.7029 0.3908
O ×1 at 0.6918 0.0409 0.2471
O ×1 at 0.6599 0.7710 0.7564
O ×1 at 0.3888 0.9932 0.3983
O ×1 at 0.8214 0.4151 0.7567
O ×1 at 0.9019 0.0965 0.7900
O ×1 at 0.0202 0.5639 0.7384
O ×1 at 0.4195 0.3421 0.5720
O ×1 at 0.4242 0.7112 0.0666
O ×1 at 0.2400 0.6808 0.7413
O ×1 at 0.6437 0.8819 0.0525
O ×1 at 0.7703 0.5322 0.0980
Volume 458.6 Å³ per formula unit, formation energy −2001 kcal/mol

CuThPO
Space group P4/nmm (No. 129), 8 atoms in the conventional cell, origin choice 2
Cell: a = 3.885 Å, c = 8.234 Å
Th ×2 at 0.7500 0.7500 0.3332
Cu ×2 at 0.7500 0.2500 0.0000
P ×2 at 0.7500 0.7500 0.8269
O ×2 at 0.7500 0.2500 0.5000
Volume 62.1 Å³ per formula unit, formation energy −203 kcal/mol